Crystal structures of BaMg14Si (computed, ±2 kcal/mol)

A) P-6m2, 385.5 Å³ per formula unit, relative energy 17.0 kcal/mol
   Ba: 12 Mg at 3.26–3.43 Å
   Mg: 10 to 12 Mg at 3.05–3.42 Å, 0 to 2 Ba at 3.26–3.43 Å, 0 to 1 Si at 3.01 Å
   Si: 6 Mg at 3.01 Å

B) Amm2, 387.5 Å³ per formula unit, relative energy 0.0 kcal/mol
   Ba: 2 Si at 3.22 Å, 14 Mg at 3.29–4.13 Å
   Mg: 8 to 12 Mg at 3.04–3.52 Å, 0 to 1 Si at 2.76–3.09 Å, 0 to 2 Ba at 3.29–4.13 Å
   Si: 4 Mg at 2.76–3.09 Å, 2 Ba at 3.22 Å

Crystal structures of BaMg14Sn

A) Amm2, 397.4 Å³ per formula unit, energy above the lowest 0.0 kcal/mol
   Ba: 2 Sn at 3.28 Å, 14 Mg at 3.33–4.44 Å
   Mg: 8 to 12 Mg at 3.10–3.46 Å, 0 to 1 Sn at 3.05–3.30 Å, 0 to 2 Ba at 3.33–4.44 Å
   Sn: 8 Mg at 3.05–3.30 Å, 2 Ba at 3.28 Å

B) P-6m2, 398.0 Å³ per formula unit, energy above the lowest 12.0 kcal/mol
   Ba: 12 Mg at 3.30–3.42 Å
   Mg: 10 to 12 Mg at 3.12–3.46 Å, 0 to 2 Sn at 3.15–3.30 Å, 0 to 2 Ba at 3.30–3.42 Å
   Sn: 12 Mg at 3.15–3.30 Å

Crystal structures of BaMg14Ti

1) Amm2, 388.4 Å³ per formula unit, relative energy 2.4 kcal/mol
   Ba: 14 Mg at 3.22–4.29 Å, 2 Ti at 3.23 Å
   Mg: 8 to 12 Mg at 3.04–3.49 Å, 0 to 2 Ti at 3.00–3.62 Å, 0 to 2 Ba at 3.22–4.29 Å
   Ti: 10 Mg at 3.00–3.62 Å, 2 Ba at 3.23 Å

2) P-6m2, 389.9 Å³ per formula unit, relative energy 0.0 kcal/mol
   Ba: 12 Mg at 3.30–3.39 Å
   Mg: 10 to 12 Mg at 3.06–3.47 Å, 0 to 2 Ti at 3.06–3.29 Å, 0 to 2 Ba at 3.30–3.39 Å
   Ti: 12 Mg at 3.06–3.29 Å